Crystal structures of Lu3NbO7 (computed, ±7 kJ/mol)

1) Pc, 140.4 Å³ per formula unit, energy above the lowest 46.0 kJ/mol; a = 7.852 Å, b = 5.442 Å, c = 7.430 Å, β = 117.8 °
   Lu: 6 to 8 O at 2.08–3.00 Å
   Nb: 6 O at 1.88–2.36 Å
   O: 1 to 4 Lu at 2.08–3.00 Å, 0 to 2 Nb at 1.88–2.36 Å

2) P-1, 138.1 Å³ per formula unit, energy above the lowest 0.0 kJ/mol; a = 5.218 Å, b = 7.386 Å, c = 8.042 Å, α = 63.1 °, β = 88.0 °, γ = 87.8 °
   Lu: 6 to 8 O at 2.12–2.48 Å
   Nb: 6 O at 1.88–2.26 Å
   O: 2 to 4 Lu at 2.12–2.48 Å, 0 to 2 Nb at 1.88–2.26 Å

* * *

Crystal structures of Lu3Ni8Al (±1.9 kcal/mol)

A) P6_3/mmc, 171.0 Å³ per formula unit, relative energy 4.5 kcal/mol
   Lu: 9 Ni at 2.80–3.03 Å, 3 Al at 2.97 Å, 4 Lu at 3.21–3.25 Å
   Lu: 18 Ni at 2.88–3.19 Å, 2 Lu at 3.25 Å
   Al: 6 Ni at 2.46 Å, 6 Lu at 2.97 Å
   Ni: 6 Ni at 2.44–2.53 Å, 1 Al at 2.46 Å, 5 Lu at 2.80–3.19 Å
   Ni: 9 Ni at 2.44–2.88 Å, 3 Lu at 2.88 Å
   Ni: 9 Ni at 2.46–2.88 Å, 3 Lu at 2.88 Å
B) P6_3/mmc, 170.5 Å³ per formula unit, relative energy 0.0 kcal/mol
   Lu: 12 Ni at 2.83–3.01 Å, 4 Lu at 3.16–3.30 Å
   Lu: 15 Ni at 2.88–3.18 Å, 3 Al at 2.88 Å, 2 Lu at 3.30 Å
   Al: 9 Ni at 2.44–2.88 Å, 3 Lu at 2.88 Å
   Ni: 6 Ni at 2.43–2.50 Å, 1 Al at 2.44 Å, 5 Lu at 2.83–3.18 Å
   Ni: 6 Ni at 2.43 Å, 3 Lu at 2.88 Å, 3 Al at 2.88 Å
   Ni: 6 Ni at 2.45 Å, 6 Lu at 2.95 Å